JPdZn (Pnma), J = La, Ce, Eu and Yb (computed, machine-learned potential, ±1.2 kcal/mol per atom)

compound,a (Å),b (Å),c (Å),volume per formula unit (Å³),J–Pd distance (Å),formation energy (kcal/mol)
LaPdZn,7.155,4.408,8.095,63.8,2.96,-49
CePdZn,6.993,4.387,8.024,61.5,2.91,-50
EuPdZn,7.269,4.469,7.828,63.6,3.08,-43
YbPdZn,6.954,4.251,7.874,58.2,2.96,-46

---

CaPmT2 (Fm-3m), T = Zn, Cd and Hg (±0.05 eV per atom)

| compound | a (Å) | T–Ca distance (Å) | energy of formation (eV per formula unit) |
| --- | --- | --- | --- |
| CaPmZn2 | 7.274 | 3.15 | −1.07 |
| CaPmCd2 | 7.566 | 3.28 | −1.34 |
| CaPmHg2 | 7.458 | 3.23 | −2.53 |